# MgH2O2 polymorphs (computed, ±7 meV/atom)

A) P3m1, 43.9 Å³ per formula unit, relative energy 269 meV/atom; a = 3.349 Å, c = 4.517 Å
   Mg (0.000, 0.000, 0.972): 6 O at 2.07–2.20 Å
   H (0.333, 0.667, 0.020): 1 O at 0.97 Å
   H (0.667, 0.333, 0.418): 1 O at 0.96 Å
   O (0.333, 0.667, 0.805): 1 H at 0.97 Å, 3 Mg at 2.07 Å
   O (0.667, 0.333, 0.205): 1 H at 0.96 Å, 3 Mg at 2.20 Å

B) P-3m1, 39.6 Å³ per formula unit, relative energy 0 meV/atom; a = 3.132 Å, c = 4.665 Å
   Mg (0.000, 0.000, 0.000): 6 O at 2.08 Å
   H (0.333, 0.667, 0.573): 1 O at 0.96 Å
   O (0.333, 0.667, 0.779): 1 H at 0.96 Å, 3 Mg at 2.08 Å